## Crystal structures of AlSeO10 (computed, ±1.9 kcal/mol)

a) P2_1/c, 182.7 Å³ per formula unit, relative energy 80.5 kcal/mol
   Al: 6 O at 1.84–1.97 Å
   Se: 2 O at 1.59–1.66 Å
   O: 0 to 2 O at 1.20–1.58 Å, 0 to 2 Al at 1.84–1.97 Å, 0 to 1 Se at 1.59–1.66 Å

b) P-1, 190.7 Å³ per formula unit, relative energy 0.0 kcal/mol
   Al: 5 O at 1.78–1.86 Å
   Se: 4 O at 1.58–1.68 Å
   O: 0 to 1 O at 1.20 Å, 0 to 2 Al at 1.78–1.86 Å, 0 to 1 Se at 1.58–1.68 Å

## Mixtures of solids and their lowest-energy products at 0 K

Al2Se3 + 2 Ce -> 2 Al + Ce2Se3
Formation energies (eV): Al2Se3 −5.27; Ce 0.00; Al 0.00; Ce2Se3 −11.25.
ΔE = 2×(0.00) + 1×(−11.25) − 1×(−5.27) − 2×(0.00) = −5.98 ± 0.3 eV

GeCl4 + Th -> Ge + ThCl4
Formation energies (eV): GeCl4 −5.67; Th 0.00; Ge 0.00; ThCl4 −12.45.
ΔE = 1×(0.00) + 1×(−12.45) − 1×(−5.67) − 1×(0.00) = −6.78 ± 0.12 eV

Li2S + NiS: no products of lower energy found

Sc2S3 + 2 Ce -> Sc + 2 CeS + ScS
Formation energies (eV): Sc2S3 −11.07; Ce 0.00; Sc 0.00; CeS −4.75; ScS −4.17.
ΔE = 1×(0.00) + 2×(−4.75) + 1×(−4.17) − 1×(−11.07) − 2×(0.00) = −2.60 ± 0.2 eV

PrN + AcN: no products of lower energy found

ZrF4 + CuF2: no products of lower energy found

## Reactions of solids, 0 K

2 Al2Se3 + 3 ZrF4 → 4 AlF3 + 3 ZrSe2   -6.30 ± 0.8 eV
Cs2S + CdTe → Cs2Te + CdS   -0.47 ± 0.15 eV
2 BeBr2 + HfO2 → 2 BeO + HfBr4   -1.03 ± 0.15 eV
2 SrF2 + ZrS2 → 2 SrS + ZrF4   0.93 ± 0.2 eV

## Mixtures of solids and their lowest-energy products at 0 K

Al2Se3 + GeSe2: no products of lower energy found
SrCl2 + TlCl3: no products of lower energy found

Al2Se3 + 3 Ca ⟶ 2 Al + 3 CaSe
Formation energies (kJ/mol): Al2Se3 -508.5; Ca 0.0; Al 0.0; CaSe -446.6.
ΔE = 2×(0.0) + 3×(-446.6) − 1×(-508.5) − 3×(0.0) ≈ -831 ± 30 kJ/mol

DyBr3 + AuBr3: no products of lower energy found

GaCl3 + PbCl2: no products of lower energy found

## Numbers of Se neighbours of Al, 180 sites with Se alone

neighbours  share
4           68%
6           29%
other       2%